Crystal structures (computed, machine-learned potential, ±1.2 kcal/mol per atom)

GdPdAl
Space group P-62m (No. 189), 9 atoms in the conventional cell
Cell: a = 7.135 Å, c = 4.060 Å
Gd ×3 at 0.0000 0.5822 0.0000
Al ×3 at 0.7646 0.7646 0.5000
Pd ×2 at 0.3333 0.6667 0.5000
Pd ×1 at 0.0000 0.0000 0.0000
Volume 59.7 Å³ per formula unit, formation energy -61 kcal/mol
Same arrangement of atoms: CePdAl, UPtAl, NdCuAl

---

PmGdAl2
Space group Fm-3m (No. 225), 16 atoms in the conventional cell
Cell: a = 7.251 Å
Pm ×4 at 0.0000 0.0000 0.0000
Gd ×4 at 0.5000 0.0000 0.0000
Al ×8 at 0.2500 0.2500 0.7500
Volume 95.3 Å³ per formula unit, formation energy -40 kcal/mol
Same arrangement of atoms: GdErIn2, YbCdTl2, NdSmIn2, YbPrZn2

---

PrGdAl4
Space group F-43m (No. 216), 24 atoms in the conventional cell
Cell: a = 7.937 Å
Pr ×4 at 0.2500 0.7500 0.2500
Gd ×4 at 0.0000 0.0000 0.5000
Al ×16 at 0.3750 0.8750 0.6250
Volume 125.0 Å³ per formula unit, formation energy -78 kcal/mol
Same arrangement of atoms: TmCu4In, ScZrFe4, YbNi4Au, MgCu4In

---

GdRhAl
Space group Pnma (No. 62), 12 atoms in the conventional cell
Cell: a = 6.879 Å, b = 4.211 Å, c = 7.925 Å
Gd ×4 at 0.5351 0.7500 0.3196
Al ×4 at 0.6366 0.7500 0.9389
Rh ×4 at 0.7682 0.7500 0.6186
Volume 57.4 Å³ per formula unit, formation energy -61 kcal/mol

---

GdRu2Al10
Space group Cmcm (No. 63), 52 atoms in the conventional cell
Cell: a = 9.035 Å, b = 10.198 Å, c = 9.099 Å
Gd ×4 at 0.0000 0.6263 0.2500
Al ×8 at 0.7776 0.8640 0.2500
Al ×8 at 0.1504 0.1307 0.2500
Al ×8 at 0.0000 0.6577 0.8996
Al ×8 at 0.0000 0.8763 0.0486
Al ×8 at 0.2746 0.0000 0.5000
Ru ×8 at 0.2500 0.2500 0.5000
Volume 209.6 Å³ per formula unit, formation energy -159 kcal/mol

---

ZnGd3AlS7
Space group P6_3 (No. 173), 24 atoms in the conventional cell
Cell: a = 9.622 Å, c = 6.142 Å
Gd ×6 at 0.1554 0.3784 0.7333
Al ×2 at 0.3333 0.6667 0.1580
Zn ×2 at 0.0000 0.0000 0.5231
S ×6 at 0.1046 0.2442 0.3147
S ×6 at 0.4318 0.5224 0.0063
S ×2 at 0.3333 0.6667 0.5199
Volume 246.2 Å³ per formula unit, formation energy -530 kcal/mol
Same arrangement of atoms: Nd3MnGaS7, CoSm3GaS7, Sm3AlFeS7, CoSm3AlS7

---

GdAl2Si2
Space group P-3m1 (No. 164), 5 atoms in the conventional cell
Cell: a = 4.169 Å, c = 6.644 Å
Gd ×1 at 0.0000 0.0000 0.5000
Al ×2 at 0.6667 0.3333 0.8577
Si ×2 at 0.6667 0.3333 0.2384
Volume 100.0 Å³ per formula unit, formation energy -48 kcal/mol
Same arrangement of atoms: NdAl2Si2, NdAl2Ge2, TmAl2Ge2

---

GdAlSi
Space group I4_1md (No. 109), 12 atoms in the conventional cell
Cell: a = 4.115 Å, c = 14.403 Å
Gd ×4 at 0.5000 0.0000 0.8758
Al ×4 at 0.5000 0.5000 0.0419
Si ×4 at 0.0000 0.5000 0.9572
Volume 61.0 Å³ per formula unit, formation energy -47 kcal/mol
Same arrangement of atoms: NdAlGe, LaPtGe, LaPtSi, PrAgSi

Crystal structure (±0.05 eV/atom)

TbGdAl6
Space group P-6m2 (No. 187), 8 atoms in the conventional cell
Cell: a = 6.256 Å, c = 4.605 Å
Tb ×1 at 0.3333 0.6667 0.0000; neighbours 12 Al at 3.06–3.14 Å, 6 Gd at 4.28 Å, 2 Tb at 4.60 Å
Gd ×1 at 0.6667 0.3333 0.5000; neighbours 12 Al at 3.06–3.13 Å, 6 Tb at 4.28 Å, 2 Gd at 4.60 Å
Al ×3 at 0.7052 0.8526 0.5000; neighbours 6 Al at 2.77–2.80 Å, 2 Tb at 3.06 Å, 2 Gd at 3.13 Å
Al ×3 at 0.2933 0.1466 0.0000; neighbours 6 Al at 2.75–2.80 Å, 2 Gd at 3.06 Å, 2 Tb at 3.14 Å
Volume 156.1 Å³ per formula unit, formation energy -0.476 eV/atom